Relaxed crystal structures (calculated, machine-learned potential, ±0.05 eV per atom)

Mo3Fe3C
Space group Fd-3m (No. 227), 112 atoms in the conventional cell, origin choice 2
Cell: a = 11.124 Å
Fe ×16 at 0.5000 0.7500 0.7500; neighbours 6 Fe at 2.40 Å, 6 Mo at 2.81 Å
Fe ×32 at 0.7932 0.9568 0.4568; neighbours 6 Fe at 2.40–2.57 Å, 6 Mo at 2.66–2.80 Å
Mo ×48 at 0.8750 0.8750 0.6806; neighbours 2 C at 2.11 Å, 6 Fe at 2.66–2.81 Å, 8 Mo at 2.92–3.06 Å
C ×16 at 0.5000 0.2500 0.7500; neighbours 6 Mo at 2.11 Å
Volume 86.0 Å³ per formula unit, formation energy -0.26 eV per formula unit

Fe2C3N6
Space group R32 (No. 155), 33 atoms in the conventional cell
Cell: a = 5.614 Å, c = 14.429 Å
Fe ×6 at 0.0000 0.0000 0.1714; neighbours 6 N at 2.07–2.13 Å
C ×9 at 0.6667 0.0357 0.3333; neighbours 2 N at 1.22 Å
N ×18 at 0.3316 0.2475 0.0798; neighbours 1 C at 1.22 Å, 2 Fe at 2.07–2.13 Å
Volume 131.3 Å³ per formula unit, formation energy 3.45 eV per formula unit

FeC3N3
Space group Fm-3m (No. 225), 56 atoms in the conventional cell
Cell: a = 9.957 Å
Fe ×4 at 0.0000 0.0000 0.5000; neighbours 6 C at 1.92 Å
Fe ×4 at 0.0000 0.0000 0.0000; neighbours 6 N at 1.90 Å
C ×24 at 0.6926 0.0000 0.0000; neighbours 1 N at 1.16 Å, 1 Fe at 1.92 Å
N ×24 at 0.8090 0.0000 0.0000; neighbours 1 C at 1.16 Å, 1 Fe at 1.90 Å
Volume 123.4 Å³ per formula unit, formation energy 2.81 eV per formula unit

Fe4CN4
Space group Pnma (No. 62), 36 atoms in the conventional cell
Cell: a = 9.947 Å, b = 2.825 Å, c = 11.413 Å
Fe ×4 at 0.6083 0.2500 0.6477; neighbours 4 N at 1.93 Å, 1 Fe at 2.54 Å
Fe ×4 at 0.3614 0.2500 0.5908; neighbours 5 N at 2.00–2.07 Å, 3 Fe at 2.54–2.58 Å
Fe ×4 at 0.9323 0.2500 0.3515; neighbours 1 C at 1.94 Å, 5 N at 2.00–2.31 Å, 1 Fe at 2.60 Å
Fe ×4 at 0.6795 0.2500 0.2233; neighbours 5 N at 2.00–2.16 Å, 3 Fe at 2.58–2.60 Å
C ×4 at 0.8573 0.2500 0.5087; neighbours 2 N at 1.35 Å, 1 Fe at 1.94 Å
N ×4 at 0.1961 0.2500 0.7011; neighbours 6 Fe at 1.93–2.07 Å
N ×4 at 0.5238 0.2500 0.3341; neighbours 6 Fe at 1.94–2.31 Å
N ×4 at 0.7218 0.2500 0.5103; neighbours 1 C at 1.35 Å, 3 Fe at 1.93–2.00 Å
N ×4 at 0.9240 0.2500 0.6118; neighbours 1 C at 1.35 Å, 4 Fe at 2.05–2.16 Å
Volume 80.2 Å³ per formula unit, formation energy 2.35 eV per formula unit

FeC6N9
Space group Cmcm (No. 63), 64 atoms in the conventional cell
Cell: a = 7.086 Å, b = 11.784 Å, c = 10.541 Å
Fe ×4 at 0.0000 0.2825 0.7500; neighbours 6 N at 2.09 Å
C ×8 at 0.8417 0.6057 0.7500; neighbours 2 N at 1.17–1.29 Å
C ×16 at 0.3417 0.6413 0.4260; neighbours 2 N at 1.17–1.29 Å
N ×4 at 0.0000 0.5512 0.7500; neighbours 2 C at 1.29 Å
N ×8 at 0.6929 0.6482 0.7500; neighbours 1 C at 1.17 Å, 1 Fe at 2.09 Å
N ×8 at 0.0000 0.1309 0.4858; neighbours 2 C at 1.29 Å
N ×16 at 0.1925 0.6506 0.3802; neighbours 1 C at 1.17 Å, 1 Fe at 2.09 Å
Volume 220.0 Å³ per formula unit, formation energy 8.07 eV per formula unit

FeCN2
Space group P6_3/mmc (No. 194), 8 atoms in the conventional cell
Cell: a = 3.222 Å, c = 9.493 Å
Fe ×2 at 0.0000 0.0000 0.5000; neighbours 6 N at 2.18 Å
C ×2 at 0.6667 0.3333 0.7500; neighbours 2 N at 1.23 Å
N ×4 at 0.3333 0.6667 0.1207; neighbours 1 C at 1.23 Å, 3 Fe at 2.18 Å
Volume 42.7 Å³ per formula unit, formation energy 0.43 eV per formula unit

FeC6N6
Space group P1 (No. 1), 13 atoms in the conventional cell
Cell: a = 6.100 Å, b = 6.160 Å, c = 6.279 Å, α = 101.61 °, β = 101.89 °, γ = 119.37 °
Fe ×1 at 0.8215 0.8704 0.8462; neighbours 4 C at 1.89–1.93 Å, 2 N at 2.02 Å
C ×1 at 0.0327 0.0390 0.6681; neighbours 1 N at 1.16 Å, 1 Fe at 1.93 Å
C ×1 at 0.6533 0.6595 0.0242; neighbours 1 N at 1.16 Å, 1 Fe at 1.93 Å
C ×1 at 0.0766 0.4036 0.2432; neighbours 1 N at 1.15 Å, 1 C at 1.39 Å
C ×1 at 0.1333 0.9076 0.0317; neighbours 1 N at 1.16 Å, 1 Fe at 1.89 Å
C ×1 at 0.2817 0.6088 0.4462; neighbours 1 N at 1.15 Å, 1 C at 1.39 Å
C ×1 at 0.7891 0.5647 0.6633; neighbours 1 N at 1.16 Å, 1 Fe at 1.89 Å
N ×1 at 0.1531 0.1403 0.5568; neighbours 1 C at 1.16 Å
N ×1 at 0.5520 0.5385 0.1350; neighbours 1 C at 1.16 Å
N ×1 at 0.9318 0.2181 0.0772; neighbours 1 C at 1.15 Å, 1 Fe at 2.02 Å
N ×1 at 0.3138 0.9066 0.1362; neighbours 1 C at 1.16 Å
N ×1 at 0.4685 0.7551 0.6125; neighbours 1 C at 1.15 Å, 1 Fe at 2.02 Å
N ×1 at 0.7927 0.3880 0.5596; neighbours 1 C at 1.16 Å
Volume 188.2 Å³ per formula unit, formation energy 10.91 eV per formula unit

NdFeC6N6O4
Space group P-1 (No. 2), 36 atoms in the conventional cell
Cell: a = 7.432 Å, b = 7.432 Å, c = 13.528 Å, α = 89.84 °, β = 89.81 °, γ = 63.65 °
Nd ×2 at 0.6535 0.6537 0.7503; neighbours 6 N at 2.44 Å, 1 O at 2.91 Å
Fe ×1 at 0.0000 0.0000 0.5000; neighbours 6 C at 1.92 Å
Fe ×1 at 0.0000 0.0000 0.0000; neighbours 6 C at 1.92 Å
C ×2 at 0.2311 0.8794 0.5841; neighbours 1 N at 1.16 Å, 1 Fe at 1.92 Å
C ×2 at 0.1191 0.7683 0.4161; neighbours 1 N at 1.16 Å, 1 Fe at 1.92 Å
C ×2 at 0.2359 0.8861 0.9183; neighbours 1 N at 1.16 Å, 1 Fe at 1.92 Å
C ×2 at 0.1187 0.7648 0.0819; neighbours 1 N at 1.16 Å, 1 Fe at 1.92 Å
C ×2 at 0.8753 0.8779 0.5833; neighbours 1 N at 1.16 Å, 1 Fe at 1.92 Å
C ×2 at 0.8819 0.8764 0.9140; neighbours 1 N at 1.16 Å, 1 Fe at 1.92 Å
N ×2 at 0.3688 0.8056 0.6364; neighbours 1 C at 1.16 Å, 1 Nd at 2.45 Å
N ×2 at 0.1923 0.6304 0.3639; neighbours 1 C at 1.16 Å, 1 Nd at 2.45 Å
N ×2 at 0.3769 0.8155 0.8677; neighbours 1 C at 1.16 Å, 1 Nd at 2.45 Å
N ×2 at 0.1917 0.6242 0.1325; neighbours 1 C at 1.16 Å, 1 Nd at 2.45 Å
N ×2 at 0.8017 0.8059 0.6361; neighbours 1 C at 1.16 Å, 1 Nd at 2.44 Å
N ×2 at 0.8112 0.8025 0.8611; neighbours 1 C at 1.16 Å, 1 Nd at 2.45 Å
O ×2 at 0.4868 0.2428 0.7756; neighbours 2 O at 1.47 Å
O ×2 at 0.7655 0.4961 0.2287; neighbours 2 O at 1.47 Å
O ×2 at 0.4253 0.4268 0.7164; neighbours 2 O at 1.47 Å, 1 Nd at 2.91 Å
O ×2 at 0.3504 0.3718 0.8523; neighbours 2 O at 1.47 Å
Volume 334.8 Å³ per formula unit, formation energy 3.68 eV per formula unit